# Relaxed crystal structures (computed, ±1.2 kcal/mol per atom)

CeNi2
Space group Fd-3m (No. 227), 24 atoms in the conventional cell, origin choice 2
Cell: a = 7.218 Å
Ce ×8 at 0.8750 0.3750 0.3750
Ni ×16 at 0.0000 0.5000 0.0000
Volume 47.0 Å³ per formula unit, formation energy -28 kcal/mol

CeNi3
Space group P6_3/mmc (No. 194), 24 atoms in the conventional cell
Cell: a = 4.947 Å, c = 16.466 Å
Ce ×4 at 0.3333 0.6667 0.4580
Ce ×2 at 0.3333 0.6667 0.2500
Ni ×12 at 0.8335 0.1665 0.3729
Ni ×2 at 0.0000 0.0000 0.5000
Ni ×2 at 0.6667 0.3333 0.2500
Ni ×2 at 0.0000 0.0000 0.7500
Volume 58.2 Å³ per formula unit, formation energy -37 kcal/mol

Ce7Ni3
Space group P6_3mc (No. 186), 20 atoms in the conventional cell
Cell: a = 9.791 Å, c = 6.170 Å
Ce ×2 at 0.3333 0.6667 0.4555
Ce ×6 at 0.1262 0.8738 0.2503
Ce ×6 at 0.5394 0.4606 0.4509
Ni ×6 at 0.8125 0.1875 0.1999
Volume 256.1 Å³ per formula unit, formation energy -51 kcal/mol

NiCeO3
Space group Pm-3m (No. 221), 5 atoms in the conventional cell
Cell: a = 3.775 Å
Ce ×1 at 0.0000 0.0000 0.0000
Ni ×1 at 0.5000 0.5000 0.5000
O ×3 at 0.5000 0.5000 0.0000
Volume 53.8 Å³ per formula unit, formation energy -285 kcal/mol

Sr2NiCeO6
Space group Fm-3m (No. 225), 40 atoms in the conventional cell
Cell: a = 8.037 Å
Sr ×8 at 0.2500 0.7500 0.2500
Ce ×4 at 0.5000 0.0000 0.0000
Ni ×4 at 0.0000 0.0000 0.0000
O ×24 at 0.7683 0.0000 0.0000
Volume 129.8 Å³ per formula unit, formation energy -614 kcal/mol

CeNi2P2
Space group I4/mmm (No. 139), 10 atoms in the conventional cell
Cell: a = 3.950 Å, c = 9.424 Å
Ce ×2 at 0.0000 0.0000 0.0000
Ni ×4 at 0.0000 0.5000 0.7500
P ×4 at 0.5000 0.5000 0.8738
Volume 73.5 Å³ per formula unit, formation energy -127 kcal/mol

Ce2Ni12P7
Space group P-6 (No. 174), 21 atoms in the conventional cell
Cell: a = 9.077 Å, c = 3.705 Å
Ce ×1 at 0.6667 0.3333 0.5000
Ce ×1 at 0.3333 0.6667 0.0000
Ni ×3 at 0.3815 0.4295 0.5000
Ni ×3 at 0.1487 0.2725 0.0000
Ni ×3 at 0.8835 0.7877 0.5000
Ni ×3 at 0.9410 0.3746 0.0000
P ×3 at 0.5999 0.7058 0.5000
P ×3 at 0.8913 0.5976 0.0000
P ×1 at 0.0000 0.0000 0.0000
Volume 264.4 Å³ per formula unit, formation energy -396 kcal/mol

CeNi10P4
Space group Pnma (No. 62), 60 atoms in the conventional cell
Cell: a = 9.229 Å, b = 3.627 Å, c = 21.953 Å
Ce ×4 at 0.8001 0.2500 0.3916
Ni ×4 at 0.0824 0.7500 0.0308
Ni ×4 at 0.0513 0.7500 0.9172
Ni ×4 at 0.1759 0.2500 0.4022
Ni ×4 at 0.2034 0.2500 0.8281
Ni ×4 at 0.5986 0.2500 0.2023
Ni ×4 at 0.9248 0.7500 0.2784
Ni ×4 at 0.6623 0.7500 0.2834
Ni ×4 at 0.9644 0.2500 0.5382
Ni ×4 at 0.0146 0.7500 0.8065
Ni ×4 at 0.1919 0.2500 0.9676
P ×4 at 0.0645 0.7500 0.3606
P ×4 at 0.2030 0.7500 0.7456
P ×4 at 0.9732 0.2500 0.8685
P ×4 at 0.3146 0.7500 0.0002
Volume 183.7 Å³ per formula unit, formation energy -227 kcal/mol

### Ce2Ni12P5
Space group P2_1/m (No. 11), 38 atoms in the conventional cell
Cell: a = 10.792 Å, b = 3.657 Å, c = 13.095 Å, β = 107.97 °
Ce ×2 at 0.2203 0.7500 0.1825; neighbours 14 Ni at 2.94–3.45 Å, 4 P at 2.95–2.98 Å, 2 Ce at 3.66 Å
Ce ×2 at 0.2535 0.7500 0.6883; neighbours 7 P at 3.05–3.11 Å, 14 Ni at 3.20–3.66 Å, 2 Ce at 3.66 Å
Ni ×2 at 0.6617 0.7500 0.6384; neighbours 2 P at 2.19–2.27 Å, 8 Ni at 2.52–2.79 Å, 2 Ce at 2.94 Å
Ni ×2 at 0.2132 0.7500 0.9395; neighbours 3 P at 2.14–2.32 Å, 7 Ni at 2.37–2.59 Å, 2 Ce at 3.16–3.45 Å
Ni ×2 at 0.4302 0.7500 0.5162; neighbours 2 P at 2.30 Å, 9 Ni at 2.40–2.68 Å, 1 Ce at 3.37 Å
Ni ×2 at 0.4359 0.7500 0.9478; neighbours 2 P at 2.26 Å, 9 Ni at 2.37–2.76 Å, 1 Ce at 3.36 Å
Ni ×2 at 0.9061 0.7500 0.1956; neighbours 4 P at 2.20–2.40 Å, 5 Ni at 2.50–2.59 Å, 3 Ce at 3.20–3.45 Å
Ni ×2 at 0.9180 0.7500 0.5093; neighbours 4 P at 2.18–2.41 Å, 5 Ni at 2.49–2.61 Å, 3 Ce at 3.24–3.66 Å
Ni ×2 at 0.9206 0.7500 0.0089; neighbours 3 P at 2.18–2.34 Å, 6 Ni at 2.50–2.67 Å, 3 Ce at 3.10–3.33 Å
Ni ×2 at 0.2025 0.7500 0.4170; neighbours 3 P at 2.17–2.31 Å, 7 Ni at 2.40–2.60 Å, 2 Ce at 3.14–3.42 Å
Ni ×2 at 0.5052 0.7500 0.1590; neighbours 3 P at 2.24–2.29 Å, 6 Ni at 2.46–2.63 Å, 3 Ce at 3.18–3.30 Å
Ni ×2 at 0.6609 0.7500 0.9383; neighbours 2 P at 2.21–2.27 Å, 8 Ni at 2.47–2.76 Å, 2 Ce at 2.96 Å
Ni ×2 at 0.5079 0.7500 0.3478; neighbours 3 P at 2.26–2.28 Å, 6 Ni at 2.46–2.63 Å, 3 Ce at 3.19–3.31 Å
Ni ×2 at 0.9338 0.7500 0.7030; neighbours 3 P at 2.18–2.33 Å, 6 Ni at 2.49–2.79 Å, 3 Ce at 3.15–3.51 Å
P ×2 at 0.9913 0.7500 0.3714; neighbours 7 Ni at 2.17–2.41 Å, 2 Ce at 3.11 Å
P ×2 at 0.6981 0.7500 0.4827; neighbours 7 Ni at 2.19–2.31 Å, 2 Ce at 3.06 Å
P ×2 at 0.0054 0.7500 0.8775; neighbours 7 Ni at 2.14–2.40 Å, 2 Ce at 2.95 Å
P ×2 at 0.6885 0.7500 0.1125; neighbours 7 Ni at 2.21–2.32 Å, 2 Ce at 3.09 Å
P ×2 at 0.5510 0.7500 0.7604; neighbours 6 Ni at 2.27–2.29 Å, 3 Ce at 2.98–3.05 Å
Volume 245.8 Å³ per formula unit, formation energy −329 kcal/mol

### Ce25Ni49P33
Space group P-6m2 (No. 187), 107 atoms in the conventional cell
Cell: a = 22.129 Å, c = 3.893 Å
Ce ×3 at 0.4527 0.7264 0.5000; neighbours 6 P at 3.00 Å, 6 Ni at 3.00 Å, 8 Ce at 3.89–4.00 Å
Ce ×6 at 0.0933 0.3683 0.5000; neighbours 7 P at 2.96–3.62 Å, 8 Ni at 3.00–3.08 Å, 6 Ce at 3.89–4.08 Å
Ce ×6 at 0.6652 0.5127 0.0000; neighbours 7 P at 2.97–3.59 Å, 8 Ni at 3.00–3.07 Å, 6 Ce at 3.89–4.03 Å
Ce ×3 at 0.4539 0.5461 0.5000; neighbours 7 P at 2.98–3.59 Å, 8 Ni at 3.01–3.06 Å, 6 Ce at 3.89–4.00 Å
Ce ×3 at 0.8167 0.9084 0.5000; neighbours 12 Ni at 2.89–3.16 Å, 6 P at 3.07–3.64 Å, 4 Ce at 3.89–4.08 Å
Ce ×3 at 0.8439 0.1561 0.0000; neighbours 8 P at 2.96–3.70 Å, 10 Ni at 2.96–3.09 Å, 4 Ce at 3.89–3.91 Å
Ce ×1 at 0.6667 0.3333 0.0000; neighbours 6 P at 3.00 Å, 6 Ni at 3.01 Å, 8 Ce at 3.89–3.99 Å
Ni ×3 at 0.1542 0.8458 0.0000; neighbours 3 P at 2.25–2.29 Å, 6 Ce at 3.03–3.09 Å
Ni ×6 at 0.9702 0.5740 0.5000; neighbours 4 P at 2.31–2.33 Å, 4 Ni at 2.77 Å, 4 Ce at 3.05–3.08 Å
Ni ×3 at 0.5151 0.4849 0.0000; neighbours 4 P at 2.31–2.34 Å, 4 Ni at 2.77 Å, 4 Ce at 3.05 Å
Ni ×6 at 0.9697 0.6634 0.0000; neighbours 4 P at 2.31–2.34 Å, 4 Ni at 2.76–2.78 Å, 4 Ce at 3.07–3.09 Å
Ni ×6 at 0.9691 0.2177 0.5000; neighbours 4 P at 2.30–2.34 Å, 4 Ni at 2.66–2.76 Å, 4 Ce at 3.08–3.16 Å
Ni ×6 at 0.1533 0.6661 0.0000; neighbours 3 P at 2.27–2.30 Å, 6 Ce at 3.00–3.02 Å
Ni ×3 at 0.0360 0.9640 0.0000; neighbours 8 Ni at 2.39–2.49 Å, 2 Ce at 2.89 Å
Ni ×6 at 0.9710 0.1370 0.0000; neighbours 3 P at 2.21–2.36 Å, 6 Ni at 2.39–2.78 Å, 3 Ce at 3.04 Å
Ni ×1 at 0.3333 0.6667 0.0000; neighbours 3 P at 2.30 Å, 6 Ce at 3.00 Å
Ni ×3 at 0.7857 0.5714 0.5000; neighbours 3 P at 2.28 Å, 6 Ce at 2.96–3.02 Å
Ni ×3 at 0.9585 0.9171 0.5000; neighbours 1 P at 2.17 Å, 10 Ni at 2.46–2.78 Å, 2 Ce at 3.05 Å
Ni ×3 at 0.6067 0.3933 0.5000; neighbours 3 P at 2.27–2.29 Å, 6 Ce at 3.00 Å
P ×6 at 0.7253 0.6298 0.5000; neighbours 5 Ni at 2.28–2.33 Å, 5 Ce at 2.97–3.62 Å
P ×3 at 0.5475 0.4525 0.5000; neighbours 5 Ni at 2.27–2.33 Å, 5 Ce at 2.98–3.59 Å
P ×6 at 0.2153 0.2521 0.0000; neighbours 5 Ni at 2.21–2.34 Å, 5 Ce at 2.96–3.70 Å
P ×6 at 0.0348 0.6067 0.0000; neighbours 5 Ni at 2.27–2.34 Å, 5 Ce at 2.98–3.59 Å
P ×3 at 0.3933 0.6067 0.0000; neighbours 3 Ni at 2.29 Å, 6 Ce at 3.01–3.03 Å
P ×3 at 0.5474 0.2737 0.5000; neighbours 3 Ni at 2.28–2.29 Å, 6 Ce at 3.00–3.03 Å
P ×3 at 0.2140 0.7860 0.0000; neighbours 3 Ni at 2.29 Å, 6 Ce at 3.00–3.02 Å
P ×3 at 0.9020 0.0980 0.5000; neighbours 7 Ni at 2.17–2.36 Å, 4 Ce at 2.96–3.64 Å
Volume 1651.1 Å³ per formula unit, formation energy −2720 kcal/mol
Same arrangement of atoms: Nd25Ni49P33

### Ce9Ni26P12
Space group P-6m2 (No. 187), 47 atoms in the conventional cell
Cell: a = 14.322 Å, c = 3.828 Å
Ce ×3 at 0.4848 0.2424 0.5000; neighbours 8 P at 2.94–3.69 Å, 10 Ni at 2.96–3.12 Å, 4 Ce at 3.83–3.91 Å
Ce ×3 at 0.4260 0.5740 0.0000; neighbours 5 P at 2.97–3.69 Å, 10 Ni at 2.99–3.14 Å, 6 Ce at 3.83–4.12 Å
Ce ×3 at 0.1418 0.2836 0.0000; neighbours 12 Ni at 2.86–3.19 Å, 6 P at 3.08–3.66 Å, 4 Ce at 3.83–4.12 Å
Ni ×6 at 0.9512 0.3376 0.0000; neighbours 4 P at 2.30–2.34 Å, 4 Ni at 2.64–2.75 Å, 4 Ce at 3.07–3.19 Å
Ni ×6 at 0.2576 0.0450 0.5000; neighbours 3 P at 2.22–2.33 Å, 6 Ni at 2.40–2.75 Å, 3 Ce at 3.02–3.06 Å
Ni ×3 at 0.0560 0.1120 0.5000; neighbours 8 Ni at 2.41–2.50 Å, 2 Ce at 2.86 Å
Ni ×3 at 0.9348 0.0652 0.0000; neighbours 1 P at 2.17 Å, 10 Ni at 2.44–2.80 Å, 2 Ce at 3.05 Å
Ni ×3 at 0.5232 0.0464 0.5000; neighbours 4 P at 2.30–2.32 Å, 4 Ni at 2.75 Å, 4 Ce at 3.08–3.12 Å
Ni ×3 at 0.5289 0.7645 0.5000; neighbours 2 P at 2.24 Å, 1 Ni at 2.43 Å, 6 Ce at 3.01–3.04 Å
Ni ×1 at 0.6667 0.3333 0.0000; neighbours 3 P at 2.28 Å, 6 Ce at 2.96 Å
Ni ×1 at 0.3333 0.6667 0.5000; neighbours 3 Ni at 2.43 Å, 6 Ce at 2.99 Å
P ×3 at 0.5746 0.4254 0.0000; neighbours 5 Ni at 2.28–2.34 Å, 5 Ce at 2.97–3.69 Å
P ×3 at 0.8475 0.1525 0.0000; neighbours 7 Ni at 2.17–2.33 Å, 4 Ce at 2.94–3.66 Å
P ×6 at 0.3360 0.9451 0.5000; neighbours 5 Ni at 2.22–2.32 Å, 5 Ce at 2.97–3.69 Å
Volume 680.0 Å³ per formula unit, formation energy −957 kcal/mol